LiHg2In polymorphs (computed, from a machine-learned potential, ±7 meV/atom)

a) Fm-3m, 82.1 Å³ per formula unit, relative energy 0 meV/atom
   Li: 8 Hg at 2.99 Å
   In: 8 Hg at 2.99 Å
   Hg: 4 Li at 2.99 Å, 4 In at 2.99 Å

b) Pmm2, 83.0 Å³ per formula unit, relative energy 49 meV/atom
   Li: 6 Hg at 2.83–3.12 Å, 4 In at 3.05 Å
   In: 6 Hg at 2.88–3.20 Å, 4 Li at 3.05 Å, 2 In at 3.39 Å
   Hg: 2 In at 2.88 Å, 4 Li at 3.07–3.12 Å, 4 Hg at 3.10 Å
   Hg: 2 Li at 2.83 Å, 4 In at 2.98–3.20 Å, 4 Hg at 3.10 Å

---

LiHo2O3 polymorphs (±0.9 kcal/mol)

1) P-3m1, 74.6 Å³ per formula unit, relative energy 0.0 kcal/mol
   Li: 6 O at 2.32 Å
   Ho: 6 O at 2.26–2.39 Å
   O: 3 Ho at 2.26 Å, 3 Li at 2.32 Å
   O: 6 Ho at 2.39 Å
2) Cm, 80.6 Å³ per formula unit, relative energy 5.1 kcal/mol
   Li: 5 O at 2.09–2.30 Å
   Ho: 6 O at 2.25–2.36 Å
   Ho: 5 O at 2.19–2.32 Å
   O: 1 Li at 2.16 Å, 4 Ho at 2.19–2.33 Å
   O: 1 Li at 2.09 Å, 4 Ho at 2.25–2.29 Å
   O: 3 Ho at 2.20–2.36 Å, 3 Li at 2.24–2.30 Å

---

LiHo3 polymorphs (±3 kJ/mol)

a) P6_3/mmc, 112.0 Å³ per formula unit, energy above the lowest 0.0 kJ/mol; a = 6.851 Å, c = 5.513 Å
   Li (0.333, 0.667, 0.750): 12 Ho at 3.39–3.43 Å
   Ho (0.168, 0.335, 0.250): 4 Li at 3.39–3.43 Å, 8 Ho at 3.40–3.45 Å
b) Pm-3m, 112.6 Å³ per formula unit, energy above the lowest 6.9 kJ/mol; a = 4.829 Å
   Li (0.000, 0.000, 0.000): 12 Ho at 3.41 Å
   Ho (0.500, 0.500, 0.000): 8 Ho at 3.41 Å, 4 Li at 3.41 Å
c) I4/mmm, 112.5 Å³ per formula unit, energy above the lowest 8.6 kJ/mol; a = 4.732 Å, c = 10.049 Å
   Li (0.500, 0.500, 0.500): 12 Ho at 3.35–3.45 Å
   Ho (0.500, 0.000, 0.750): 12 Ho at 3.35–4.73 Å, 4 Li at 3.45 Å
   Ho (0.000, 0.000, 0.500): 4 Li at 3.35 Å, 12 Ho at 3.45–4.73 Å